# Crystal structures (calculated, from a machine-learned potential, ±3 kJ/mol per atom)

AuCl
Space group P2_1 (No. 4), 4 atoms in the conventional cell
Cell: a = 4.481 Å, b = 3.471 Å, c = 5.895 Å, β = 103.52 °
Au ×2 at 0.1543 0.7573 0.1831
Cl ×2 at 0.3112 0.2429 0.7014
Volume 44.6 Å³ per formula unit, formation energy 0 kJ/mol

---

CsAuCl4
Space group C2/c (No. 15), 24 atoms in the conventional cell
Cell: a = 12.489 Å, b = 6.052 Å, c = 9.906 Å, β = 102.83 °
Cs ×4 at 0.0000 0.7244 0.7500
Au ×4 at 0.7500 0.2500 0.5000
Cl ×8 at 0.5642 0.2736 0.4273
Cl ×8 at 0.7285 0.9627 0.6417
Volume 182.5 Å³ per formula unit, formation energy −641 kJ/mol

---

Cs2GaAuCl6
Space group Fm-3m (No. 225), 40 atoms in the conventional cell
Cell: a = 10.152 Å
Cs ×8 at 0.2500 0.7500 0.7500
Ga ×4 at 0.0000 0.5000 0.0000
Au ×4 at 0.0000 0.0000 0.0000
Cl ×24 at 0.7337 0.0000 0.0000
Volume 261.6 Å³ per formula unit, formation energy −1433 kJ/mol
Same arrangement of atoms: Ba2PrVO6, Cs2LiYCl6, Ba2ZnReO6, K2CoHgF6

---

Cs2InAuCl6
Space group Fm-3m (No. 225), 40 atoms in the conventional cell
Cell: a = 10.386 Å
Cs ×8 at 0.2500 0.7500 0.2500
In ×4 at 0.5000 0.0000 0.5000
Au ×4 at 0.5000 0.5000 0.5000
Cl ×24 at 0.2412 0.5000 0.5000
Volume 280.1 Å³ per formula unit, formation energy −1456 kJ/mol
Same arrangement of atoms: Pb2FeTaO6, Ba2YbRuO6, Cs2NaGdCl6, Sr2CoBiO6